## Crystal structures of Na7MgNbO6 (computed, ±7 meV/atom)

A) P1, 234.9 Å³ per formula unit, energy above the lowest 19 meV/atom
   Na: 3 to 5 O at 2.18–2.81 Å
   Mg: 3 O at 1.93–2.27 Å
   Nb: 5 O at 1.87–1.99 Å
   O: 0 to 1 Nb at 1.87–1.99 Å, 0 to 1 Mg at 1.93–2.27 Å, 3 to 5 Na at 2.18–2.81 Å
B) R3, 260.5 Å³ per formula unit, energy above the lowest 0 meV/atom
   Na: 3 to 4 O at 2.21–2.58 Å
   Mg: 3 O at 2.04 Å
   Nb: 6 O at 1.92–2.11 Å
   O: 0 to 1 Mg at 2.04 Å, 1 Nb at 1.92–2.11 Å, 4 to 5 Na at 2.21–2.58 Å


## Crystal structures of Na7MgSbO6 (±10 kJ/mol)

A) R3, 270.4 Å³ per formula unit, relative energy 41.9 kJ/mol
   Na: 3 to 4 O at 2.24–2.39 Å
   Mg: 3 O at 1.94 Å
   Sb: 3 O at 1.93 Å
   O: 0 to 1 Mg at 1.94 Å, 4 to 5 Na at 2.24–2.39 Å, 0 to 1 Sb at 1.93 Å
B) R3, 223.3 Å³ per formula unit, relative energy 130.9 kJ/mol
   Na: 3 to 4 O at 2.19–2.56 Å
   Mg: 3 O at 1.92 Å
   Sb: 3 O at 2.00 Å
   O: 0 to 1 Sb at 2.00 Å, 4 to 5 Na at 2.19–2.56 Å, 0 to 1 Mg at 1.92 Å
C) P1, 234.6 Å³ per formula unit, relative energy 27.0 kJ/mol
   Na: 3 to 4 O at 2.19–2.66 Å
   Mg: 4 O at 1.95–2.02 Å
   Sb: 3 O at 1.94–1.97 Å
   O: 0 to 1 Sb at 1.94–1.97 Å, 3 to 6 Na at 2.19–2.66 Å, 0 to 1 Mg at 1.95–2.02 Å
D) P1, 220.0 Å³ per formula unit, relative energy 0.0 kJ/mol
   Na: 3 to 5 O at 2.21–2.90 Å
   Mg: 4 O at 1.93–2.13 Å
   Sb: 3 O at 1.94–1.98 Å
   O: 0 to 1 Mg at 1.93–2.13 Å, 4 to 6 Na at 2.21–2.90 Å, 0 to 1 Sb at 1.94–1.98 Å


## Crystal structures of Na7Pb10Bi3P12O48 (±12 kcal/mol)

a) P1, 1113.6 Å³ per formula unit, energy above the lowest 3.1 kcal/mol; a = 9.526 Å, b = 9.571 Å, c = 14.025 Å, α = 89.8 °, β = 89.9 °, γ = 60.6 °
   Na: 6 to 9 O at 2.19–2.97 Å
   Bi: 8 to 9 O at 2.22–2.89 Å
   P: 4 O at 1.50–1.57 Å
   Pb: 6 O at 2.21–3.07 Å
   O: 1 P at 1.50–1.57 Å, 0 to 3 Na at 2.19–2.97 Å, 0 to 2 Pb at 2.21–3.07 Å, 0 to 1 Bi at 2.22–2.89 Å
b) P1, 1110.3 Å³ per formula unit, energy above the lowest 0.0 kcal/mol; a = 9.530 Å, b = 9.599 Å, c = 13.971 Å, α = 89.9 °, β = 89.9 °, γ = 60.3 °
   Na: 6 to 9 O at 2.22–3.00 Å
   Bi: 8 to 9 O at 2.20–2.92 Å
   P: 4 O at 1.51–1.57 Å
   Pb: 6 O at 2.21–3.07 Å
   O: 1 P at 1.51–1.57 Å, 0 to 2 Na at 2.22–3.00 Å, 0 to 2 Pb at 2.21–3.07 Å, 0 to 1 Bi at 2.20–2.92 Å


## Crystal structures of Na7Zr4Si5PO24 (±6 kcal/mol)

1) P1, 535.3 Å³ per formula unit, energy above the lowest 0.0 kcal/mol; a = 9.080 Å, b = 9.083 Å, c = 9.098 Å, α = 61.0 °, β = 60.1 °, γ = 60.1 °
   Na: 6 to 8 O at 2.31–3.01 Å
   Zr: 6 O at 1.98–2.27 Å
   Si: 4 O at 1.61–1.63 Å
   P: 4 O at 1.52–1.54 Å
   O: 0 to 1 P at 1.52–1.54 Å, 1 Zr at 1.98–2.27 Å, 1 to 3 Na at 2.31–3.01 Å, 0 to 1 Si at 1.61–1.63 Å
2) P1, 530.8 Å³ per formula unit, energy above the lowest 3.4 kcal/mol; a = 9.119 Å, b = 9.119 Å, c = 22.110 Å, α = 89.7 °, β = 89.6 °, γ = 60.0 °
   Na: 6 to 8 O at 2.35–3.03 Å
   Zr: 6 O at 1.97–2.25 Å
   Si: 4 O at 1.61–1.64 Å
   P: 4 O at 1.52–1.54 Å
   O: 0 to 1 Si at 1.61–1.64 Å, 1 Zr at 1.97–2.25 Å, 0 to 3 Na at 2.35–3.03 Å, 0 to 1 P at 1.52–1.54 Å


## Crystal structures of Na8Ag3Al11Si13O48 (±7 meV/atom)

A) P1, 1803.4 Å³ per formula unit, relative energy 0 meV/atom; a = 11.638 Å, b = 12.277 Å, c = 12.624 Å, α = 89.3 °, β = 89.1 °, γ = 89.8 °
   Na: 3 to 5 O at 2.20–2.97 Å
   Al: 4 O at 1.68–1.81 Å
   Si: 4 O at 1.57–1.66 Å
   Ag: 4 O at 2.21–2.74 Å
   O: 0 to 2 Si at 1.57–1.66 Å, 0 to 2 Ag at 2.21–2.74 Å, 0 to 3 Na at 2.20–2.97 Å, 0 to 2 Al at 1.68–1.81 Å

B) P1, 1815.1 Å³ per formula unit, relative energy 41 meV/atom; a = 11.768 Å, b = 12.055 Å, c = 12.798 Å, α = 91.2 °, β = 90.2 °, γ = 90.2 °
   Na: 3 to 6 O at 2.20–3.02 Å
   Al: 4 O at 1.67–1.81 Å
   Si: 4 O at 1.57–1.68 Å
   Ag: 3 to 4 O at 2.43–2.71 Å, 0 to 1 Ag at 2.72 Å
   O: 0 to 2 Si at 1.57–1.68 Å, 0 to 3 Na at 2.20–3.02 Å, 0 to 2 Ag at 2.43–2.71 Å, 0 to 2 Al at 1.67–1.81 Å


## Crystal structures of Na8Bi5O14

1) P-1, 385.3 Å³ per formula unit, relative energy 1 meV/atom; a = 8.952 Å, b = 8.968 Å, c = 11.370 Å, α = 100.1 °, β = 106.3 °, γ = 112.0 °
   Na: 6 O at 2.29–2.83 Å
   Bi: 6 O at 1.97–2.83 Å
   O: 1 to 6 Bi at 1.97–2.83 Å, 0 to 5 Na at 2.29–2.83 Å

2) P-1, 386.5 Å³ per formula unit, relative energy 0 meV/atom; a = 8.831 Å, b = 8.960 Å, c = 11.424 Å, α = 106.3 °, β = 99.8 °, γ = 110.8 °
   Na: 6 O at 2.26–2.99 Å
   Bi: 6 O at 1.99–2.82 Å
   O: 1 to 6 Bi at 1.99–2.82 Å, 0 to 5 Na at 2.26–2.99 Å